Crystal structure (calculated, from a machine-learned potential, ±0.05 eV/atom)

Na3IrN2
Space group P2_1/c (No. 14), 24 atoms in the conventional cell
Cell: a = 7.685 Å, b = 6.809 Å, c = 10.966 Å, β = 131.61 °
Na ×4; neighbours 4 N at 2.34–2.47 Å
Na ×4; neighbours 2 N at 2.48–2.54 Å
Na ×4; neighbours 3 N at 2.48–2.78 Å
Ir ×4; neighbours 2 N at 1.78–1.89 Å
N ×4; neighbours 1 Ir at 1.78 Å, 5 Na at 2.34–2.54 Å
N ×4; neighbours 1 N at 1.23 Å, 1 Ir at 1.89 Å, 4 Na at 2.40–2.78 Å
Volume 107.3 Å³ per formula unit, formation energy 0.087 eV/atom